Relaxed crystal structures (calculated, ±0.05 eV per atom)

### GaHO2
Space group P1 (No. 1), 16 atoms in the conventional cell
Cell: a = 5.043 Å, b = 5.387 Å, c = 5.704 Å, α = 71.73 °, β = 89.97 °, γ = 62.50 °
Ga ×1; neighbours 6 O at 1.85–2.33 Å
Ga ×1; neighbours 6 O at 1.91–2.11 Å
Ga ×1; neighbours 6 O at 1.89–2.02 Å
Ga ×1; neighbours 6 O at 1.93–2.16 Å
H ×1; neighbours 1 O at 0.97 Å
H ×1; neighbours 1 O at 0.98 Å
H ×1; neighbours 1 O at 1.00 Å
H ×1; neighbours 1 O at 0.98 Å
O ×1; neighbours 4 Ga at 1.95–2.07 Å
O ×1; neighbours 3 Ga at 1.88–1.95 Å
O ×1; neighbours 3 Ga at 1.93–1.99 Å
O ×1; neighbours 3 Ga at 1.85–1.95 Å
O ×1; neighbours 1 H at 0.97 Å, 3 Ga at 1.97–2.33 Å
O ×1; neighbours 1 H at 0.98 Å, 2 Ga at 1.96 Å
O ×1; neighbours 1 H at 1.00 Å, 3 Ga at 1.99–2.11 Å
O ×1; neighbours 1 H at 0.98 Å, 3 Ga at 1.96–2.16 Å
Volume 32.2 Å³ per formula unit, formation energy −7.14 eV per formula unit

---

### Ga2H3P3O9
Space group P6_3/m (No. 176), 34 atoms in the conventional cell
Cell: a = 7.862 Å, c = 7.220 Å
Ga ×4; neighbours 6 O at 1.88–2.04 Å
P ×6; neighbours 1 H at 1.39 Å, 3 O at 1.51–1.55 Å
H ×6; neighbours 1 P at 1.39 Å
O ×6; neighbours 1 P at 1.55 Å, 2 Ga at 2.04 Å
O ×12; neighbours 1 P at 1.51 Å, 1 Ga at 1.88 Å
Volume 193.2 Å³ per formula unit, formation energy −33.33 eV per formula unit

---

### GaHSeO4
Space group Pnma (No. 62), 28 atoms in the conventional cell
Cell: a = 11.600 Å, b = 6.022 Å, c = 4.419 Å
Ga ×4; neighbours 6 O at 1.94–2.01 Å
H ×4; neighbours 1 O at 0.97 Å
Se ×4; neighbours 3 O at 1.68–1.77 Å
O ×4; neighbours 1 Se at 1.77 Å, 2 Ga at 2.01 Å
O ×4; neighbours 1 H at 0.97 Å, 2 Ga at 1.94 Å
O ×8; neighbours 1 Se at 1.68 Å, 1 Ga at 1.98 Å
Volume 77.2 Å³ per formula unit, formation energy −10.18 eV per formula unit